# Relaxed crystal structure (calculated, machine-learned potential, ±5 kJ/mol per atom)

Nb5Ga13
Space group Cmmm (No. 65), 36 atoms in the conventional cell
Cell: a = 3.761 Å, b = 40.243 Å, c = 3.763 Å
Nb ×4 at 0.5000 0.1081 0.5000; neighbours 12 Ga at 2.66–2.96 Å, 4 Nb at 3.76 Å
Nb ×4 at 0.5000 0.2836 0.0000; neighbours 10 Ga at 2.70–2.93 Å, 6 Nb at 3.29–3.76 Å
Nb ×2 at 0.5000 0.5000 0.0000; neighbours 12 Ga at 2.66–2.90 Å, 4 Nb at 3.76 Å
Ga ×4 at 0.5000 0.4452 0.5000; neighbours 8 Ga at 2.66–2.95 Å, 4 Nb at 2.85–2.90 Å
Ga ×4 at 0.5000 0.3356 0.5000; neighbours 6 Ga at 2.66–2.85 Å, 4 Nb at 2.82–2.94 Å
Ga ×4 at 0.5000 0.2278 0.5000; neighbours 2 Ga at 2.59 Å, 6 Nb at 2.70–2.93 Å
Ga ×2 at 0.5000 0.0000 0.5000; neighbours 4 Nb at 2.66 Å, 8 Ga at 2.89 Å
Ga ×4 at 0.0000 0.4453 0.0000; neighbours 8 Ga at 2.66–2.96 Å, 4 Nb at 2.86–2.89 Å
Ga ×4 at 0.0000 0.3352 0.0000; neighbours 6 Ga at 2.66–2.86 Å, 4 Nb at 2.80–2.96 Å
Ga ×4 at 0.0000 0.1113 0.0000; neighbours 4 Nb at 2.66 Å, 8 Ga at 2.85–2.96 Å
Volume 284.7 Å³ per formula unit, formation energy -712 kJ/mol